# Mixtures of solids and their lowest-energy products at 0 K (computed, machine-learned potential)

BBr3 + Pr → B + PrBr3   -6.37 ± 0.1 eV
GeS2 + 2 SrS → Sr2GeS4   -0.40 ± 0.16 eV


BaBr2 + Hg2Br2: no products of lower energy found
ScF3 + Pt: no products of lower energy found
PtS2 + RuS2: no products of lower energy found
Tb2Te3 + ZnTe: no products of lower energy found
6 HI + 2 Hg2I2 = 3 H2 + I2 + 4 HgI2   -191 ± 100 kJ/mol
2 YbCl3 + Zn = 2 YbCl2 + ZnCl2   -101 ± 17 kJ/mol
RuBr3 + CoBr2: no products of lower energy found
Nd2O3 + Pr: no products of lower energy found
ZrCl4 + Rh: no products of lower energy found
BF3 + TlF3: no products of lower energy found


# Crystal structures of Ba3Br2O2 (±1.1 kcal/mol)

a) Pnma, 227.0 Å³ per formula unit, energy above the lowest 3.6 kcal/mol; a = 13.457 Å, b = 6.303 Å, c = 10.708 Å
   Ba (0.571, 0.250, 0.067): 4 O at 2.56 Å, 3 Br at 3.51–3.85 Å
   Ba (0.298, 0.250, 0.145): 2 O at 2.37 Å, 4 Br at 3.34–3.89 Å
   Ba (0.968, 0.750, 0.211): 2 O at 2.43 Å, 5 Br at 3.41–3.53 Å
   Br (0.052, 0.250, 0.106): 5 Ba at 3.34–3.53 Å
   Br (0.712, 0.750, 0.173): 7 Ba at 3.40–3.89 Å
   O (0.428, 0.502, 0.122): 4 Ba at 2.37–2.56 Å

b) P2_1/c, 208.9 Å³ per formula unit, energy above the lowest 0.0 kcal/mol; a = 7.345 Å, b = 8.102 Å, c = 7.696 Å, β = 114.2 °
   Ba (0.500, 0.500, 0.000): 2 O at 2.51 Å, 4 Br at 3.24–3.28 Å
   Ba (0.093, 0.877, 0.729): 3 O at 2.52–2.59 Å, 4 Br at 3.33–3.99 Å
   Br (0.314, 0.348, 0.573): 6 Ba at 3.24–3.99 Å
   O (0.159, 0.612, 0.932): 4 Ba at 2.51–2.59 Å

c) Pnma, 211.8 Å³ per formula unit, energy above the lowest 2.2 kcal/mol; a = 12.785 Å, b = 6.214 Å, c = 10.665 Å
   Ba (0.542, 0.250, 0.199): 2 O at 2.41 Å, 5 Br at 3.32–3.73 Å
   Ba (0.580, 0.250, 0.556): 4 O at 2.54–2.58 Å, 3 Br at 3.63–3.67 Å
   Ba (0.708, 0.750, 0.350): 2 O at 2.36 Å, 6 Br at 3.42–4.22 Å
   Br (0.636, 0.750, 0.041): 7 Ba at 3.42–4.22 Å
   Br (0.699, 0.750, 0.672): 7 Ba at 3.32–3.83 Å
   O (0.569, 0.998, 0.368): 4 Ba at 2.36–2.58 Å


# Crystal structures of BaBr2O6 (±6 kJ/mol)

1) Fdd2, 158.4 Å³ per formula unit, energy above the lowest 8.6 kJ/mol
   Ba: 10 O at 2.70–3.15 Å
   Br: 3 O at 1.64–1.65 Å
   O: 1 Br at 1.64 Å, 1 Ba at 2.70 Å
   O: 1 Br at 1.65 Å, 2 Ba at 2.75–3.15 Å
   O: 1 Br at 1.65 Å, 2 Ba at 2.80–2.86 Å

2) C2/c, 157.3 Å³ per formula unit, energy above the lowest 0.0 kJ/mol
   Ba: 10 O at 2.77–2.99 Å
   Br: 3 O at 1.64 Å
   O: 1 Br at 1.66 Å, 2 Ba at 2.77–2.85 Å
   O: 1 Br at 1.66 Å, 2 Ba at 2.81–2.99 Å
   O: 1 Br at 1.64 Å, 1 Ba at 2.79 Å